# Polymorphs of AlTiW2O8 (computed, ±8 kJ/mol)

a) P2/c, 122.1 Å³ per formula unit, energy above the lowest 0.0 kJ/mol; a = 4.868 Å, b = 5.497 Å, c = 10.138 Å, β = 115.8 °
   Ti: 6 O at 1.88–2.01 Å
   Al: 6 O at 1.85–1.96 Å
   W: 6 O at 1.92–2.13 Å, 1 W at 2.62 Å
   O: 0 to 1 Ti at 1.88–2.01 Å, 0 to 1 Al at 1.85–1.96 Å, 1 to 2 W at 1.92–2.13 Å

b) P1, 134.2 Å³ per formula unit, energy above the lowest 213.3 kJ/mol; a = 4.915 Å, b = 5.193 Å, c = 5.694 Å, α = 73.6 °, β = 85.9 °, γ = 74.4 °
   Ti: 6 O at 1.93–2.25 Å, 1 W at 2.74 Å
   Al: 5 O at 1.79–1.91 Å
   W: 6 O at 1.78–2.33 Å, 0 to 1 Ti at 2.74 Å
   O: 1 to 2 W at 1.78–2.33 Å, 0 to 1 Al at 1.79–1.91 Å, 0 to 1 Ti at 1.93–2.25 Å

---

# Polymorphs of AlV2O4 (±1.1 kcal/mol)

A) R-3m, 69.5 Å³ per formula unit, relative energy 0.5 kcal/mol; a = 5.813 Å, c = 28.486 Å
   Al: 4 O at 1.77 Å
   V: 6 O at 2.05 Å
   O: 1 Al at 1.77 Å, 3 V at 2.05 Å
B) Imma, 68.1 Å³ per formula unit, relative energy 28.6 kcal/mol; a = 5.698 Å, b = 5.901 Å, c = 8.100 Å
   Al: 6 O at 1.90–1.94 Å
   V: 6 O at 1.97–2.16 Å, 0 to 2 V at 2.85 Å
   O: 1 to 2 Al at 1.90–1.94 Å, 3 V at 1.97–2.16 Å
C) R-3m, 68.6 Å³ per formula unit, relative energy 0.0 kcal/mol; a = 5.738 Å, c = 28.848 Å
   Al: 4 O at 1.76 Å
   V: 6 O at 2.03–2.10 Å, 0 to 6 V at 2.63–2.83 Å
   O: 1 Al at 1.76 Å, 3 V at 2.03–2.10 Å
D) C2, 68.3 Å³ per formula unit, relative energy 62.6 kcal/mol; a = 7.123 Å, b = 9.910 Å, c = 5.153 Å, β = 131.3 °
   Al: 6 O at 1.84–2.03 Å
   V: 4 O at 1.84–2.05 Å, 3 V at 2.21–2.79 Å
   O: 1 to 2 Al at 1.84–2.03 Å, 2 V at 1.84–2.05 Å

---

# Polymorphs of AlV4N3 (±1.2 kcal/mol)

1) P6_3/mmc, 82.0 Å³ per formula unit, energy above the lowest 0.0 kcal/mol
   Al: 6 Al at 2.90 Å
   V: 6 N at 2.05 Å, 3 V at 2.81 Å
   V: 3 N at 1.98 Å, 3 V at 2.81 Å
   N: 6 V at 2.07 Å
   N: 6 V at 1.98–2.05 Å
2) P6_3/mmc, 79.8 Å³ per formula unit, energy above the lowest 0.7 kcal/mol
   Al: 6 Al at 2.79 Å
   V: 6 N at 2.05 Å, 6 V at 2.79 Å
   V: 3 N at 2.02 Å, 6 V at 2.79 Å
   N: 6 V at 2.06 Å
   N: 6 V at 2.02–2.05 Å

---

# Polymorphs of AlVO3 (±3 kJ/mol)

1) Cm, 50.7 Å³ per formula unit, relative energy 35.1 kJ/mol; a = 25.261 Å, b = 5.738 Å, c = 5.735 Å, β = 102.7 °
   Al: 4 to 6 O at 1.78–1.98 Å
   V: 6 O at 1.89–2.10 Å, 2 to 4 V at 2.78–2.84 Å
   O: 0 to 3 Al at 1.78–1.98 Å, 1 to 3 V at 1.89–2.10 Å
2) Pnma, 47.2 Å³ per formula unit, relative energy 73.3 kJ/mol; a = 4.978 Å, b = 7.669 Å, c = 4.943 Å
   Al: 4 O at 1.79–1.86 Å
   V: 6 O at 1.93–2.15 Å
   O: 1 to 2 Al at 1.79–1.86 Å, 2 V at 1.93–2.15 Å
3) P1, 49.1 Å³ per formula unit, relative energy 56.0 kJ/mol; a = 5.662 Å, b = 5.721 Å, c = 12.718 Å, α = 101.7 °, β = 102.8 °, γ = 90.0 °
   Al: 4 to 6 O at 1.76–2.01 Å
   V: 6 O at 1.78–2.20 Å, 2 to 3 V at 2.45–2.84 Å
   O: 1 to 3 Al at 1.76–2.01 Å, 1 to 3 V at 1.78–2.20 Å
4) Pnma, 43.8 Å³ per formula unit, relative energy 37.0 kJ/mol; a = 5.145 Å, b = 6.870 Å, c = 4.956 Å
   Al: 6 O at 1.84–1.92 Å
   V: 8 O at 1.98–2.55 Å
   O: 2 Al at 1.84–1.92 Å, 2 to 3 V at 1.98–2.55 Å
5) R-3, 46.1 Å³ per formula unit, relative energy 0.0 kJ/mol; a = 4.871 Å, c = 13.457 Å
   Al: 6 O at 1.85–1.97 Å
   V: 6 O at 1.98–2.06 Å, 3 V at 2.85 Å
   O: 2 Al at 1.85–1.97 Å, 2 V at 1.98–2.06 Å
6) Amm2, 54.4 Å³ per formula unit, relative energy 26.3 kJ/mol; a = 3.117 Å, b = 3.720 Å, c = 9.389 Å
   Al: 5 O at 1.75–1.89 Å
   V: 6 O at 1.99–2.07 Å
   O: 1 to 2 Al at 1.75–1.89 Å, 2 V at 1.99–2.07 Å